## Crystal structures (computed, ±0.05 eV per atom)

### RbV5Se8
Space group C2/m (No. 12), 28 atoms in the conventional cell
Cell: a = 18.389 Å, b = 3.514 Å, c = 8.965 Å, β = 103.83 °
Rb ×2 at 0.5000 0.0000 0.0000; neighbours 10 Se at 3.41–3.46 Å
V ×2 at 0.0000 0.0000 0.5000; neighbours 6 Se at 2.53 Å
V ×4 at 0.6500 0.0000 0.4949; neighbours 6 Se at 2.42–2.67 Å
V ×4 at 0.7088 0.0000 0.8465; neighbours 6 Se at 2.45–2.61 Å
Se ×4 at 0.9279 0.5000 0.3219; neighbours 4 V at 2.42–2.61 Å, 1 Rb at 3.45 Å
Se ×4 at 0.9135 0.0000 0.6815; neighbours 3 V at 2.46–2.53 Å, 2 Rb at 3.41 Å
Se ×4 at 0.8382 0.0000 0.0003; neighbours 3 V at 2.45–2.51 Å, 2 Rb at 3.46 Å
Se ×4 at 0.7591 0.0000 0.3440; neighbours 5 V at 2.61–2.67 Å
Volume 281.2 Å³ per formula unit, formation energy -13.41 eV per formula unit

---

### Rb3Si
Space group P6_3/mmc (No. 194), 8 atoms in the conventional cell
Cell: a = 8.329 Å, c = 6.102 Å
Rb ×6 at 0.3715 0.1857 0.7500; neighbours 12 Rb at 3.69–5.49 Å, 2 Si at 3.72 Å
Si ×2 at 0.6667 0.3333 0.2500; neighbours 6 Rb at 3.72 Å
Volume 183.3 Å³ per formula unit, formation energy 1.48 eV per formula unit

---

### RbSi
Space group I4_1/acd (No. 142), 64 atoms in the conventional cell, origin choice 2
Cell: a = 10.827 Å, c = 17.628 Å
Rb ×16 at 0.2500 0.8951 0.0000; neighbours 8 Si at 3.58–3.74 Å, 10 Rb at 3.65–5.41 Å
Rb ×16 at 0.6197 0.8697 0.1250; neighbours 6 Si at 3.58–3.75 Å, 9 Rb at 3.65–5.23 Å
Si ×32 at 0.9047 0.3098 0.3268; neighbours 3 Si at 2.42–2.44 Å, 7 Rb at 3.58–3.75 Å
Volume 64.6 Å³ per formula unit, formation energy -0.13 eV per formula unit
Same arrangement of atoms: RbGe, CsGe, CsSn